# Crystal structures (calculated, ±0.05 eV per atom)

DyCo12B6
Space group R-3m (No. 166), 57 atoms in the conventional cell
Cell: a = 9.372 Å, c = 7.379 Å
Dy ×3 at 0.0000 0.0000 0.0000; neighbours 6 B at 3.01 Å, 18 Co at 3.07–3.22 Å
Co ×18 at 0.3677 0.3677 0.5000; neighbours 4 B at 2.01–2.03 Å, 9 Co at 2.46–3.45 Å, 2 Dy at 3.22 Å
Co ×18 at 0.1795 0.0897 0.6344; neighbours 3 B at 2.10 Å, 9 Co at 2.46–2.54 Å, 1 Dy at 3.07 Å
B ×18 at 0.7016 0.8508 0.6188; neighbours 7 Co at 2.01–2.11 Å, 1 Dy at 3.01 Å
Volume 187.1 Å³ per formula unit, formation energy −5.57 eV per formula unit

DyCo4B4
Space group P4_2/nmc (No. 137), 18 atoms in the conventional cell, origin choice 2
Cell: a = 5.000 Å, c = 6.967 Å
Dy ×2 at 0.7500 0.2500 0.2500; neighbours 12 Co at 2.82–2.96 Å, 12 B at 2.87 Å
Co ×8 at 0.0038 0.7500 0.1138; neighbours 5 B at 2.05–2.10 Å, 6 Co at 2.46–2.96 Å, 3 Dy at 2.82–2.96 Å
B ×8 at 0.5757 0.7500 0.4087; neighbours 1 B at 1.74 Å, 5 Co at 2.05–2.10 Å, 3 Dy at 2.87 Å
Volume 87.1 Å³ per formula unit, formation energy −4.17 eV per formula unit